## Relaxed crystal structures (calculated, from a machine-learned potential, ±0.03 eV/atom)

KCoF3
Space group Pm-3m (No. 221), 5 atoms in the conventional cell
Cell: a = 4.046 Å
K ×1 at 0.0000 0.0000 0.0000; neighbours 12 F at 2.86 Å
Co ×1 at 0.5000 0.5000 0.5000; neighbours 6 F at 2.02 Å
F ×3 at 0.5000 0.5000 0.0000; neighbours 2 Co at 2.02 Å, 4 K at 2.86 Å
Volume 66.2 Å³ per formula unit, formation energy -2.672 eV/atom
Same arrangement of atoms: PmTiO3, TlAgCl3, LaCrO3, CsCdF3

Rb2KCoF6
Space group Fm-3m (No. 225), 40 atoms in the conventional cell
Cell: a = 8.614 Å
K ×4 at 0.5000 0.0000 0.5000; neighbours 6 F at 2.47 Å
Rb ×8 at 0.2500 0.7500 0.7500; neighbours 12 F at 3.06 Å
Co ×4 at 0.5000 0.0000 0.0000; neighbours 6 F at 1.84 Å
F ×24 at 0.7131 0.0000 0.0000; neighbours 1 Co at 1.84 Å, 1 K at 2.47 Å, 4 Rb at 3.06 Å
Volume 159.8 Å³ per formula unit, formation energy -2.730 eV/atom
Same arrangement of atoms: Rb2KAlI6, Cs2HgInF6, CsRb2SbCl6, Cs2KScF6

Li3CoF6
Space group Fm-3m (No. 225), 40 atoms in the conventional cell
Cell: a = 7.410 Å
Li ×8 at 0.2500 0.2500 0.2500
Li ×4 at 0.0000 0.0000 0.0000; neighbours 6 F at 1.90 Å
Co ×4 at 0.0000 0.0000 0.5000; neighbours 6 F at 1.81 Å
F ×24 at 0.2440 0.0000 0.5000; neighbours 1 Co at 1.81 Å, 1 Li at 1.90 Å
Volume 101.7 Å³ per formula unit, formation energy -2.570 eV/atom
Same arrangement of atoms: Na3PrCl6, Na3LuCl6, Na3GdCl6, Na3MoF6

---

## Relaxed crystal structure

### LiCoF2
Space group R-3m (No. 166), 12 atoms in the conventional cell
Cell: a = 2.840 Å, c = 15.965 Å
Li ×3 at 0.0000 0.0000 0.5000; neighbours 6 F at 1.98 Å
Co ×3 at 0.3333 0.6667 0.6667; neighbours 6 F at 2.25 Å
F ×6 at 0.6667 0.3333 0.5699; neighbours 3 Li at 1.98 Å, 3 Co at 2.25 Å
Volume 37.2 Å³ per formula unit, formation energy -1.975 eV/atom
Same arrangement of atoms: CsCeS2, RbDyS2, CsPrS2